Relaxed crystal structure (computed, from a machine-learned potential, ±0.03 eV per atom)

### CdY2S4
Space group Fd-3m (No. 227), 56 atoms in the conventional cell
Cell: a = 11.168 Å
Y ×16; neighbours 6 S at 2.72 Å
Cd ×8; neighbours 4 S at 2.55 Å
S ×32; neighbours 1 Cd at 2.55 Å, 3 Y at 2.72 Å
Volume 174.1 Å³ per formula unit, formation energy -13.75 eV per formula unit